Crystal structures (computed, ±0.05 eV/atom)

SrHg3
Space group P4/mbm (No. 127), 8 atoms in the conventional cell
Cell: a = 6.692 Å, c = 4.722 Å
Sr ×2 at 0.0000 0.0000 0.5000
Hg ×4 at 0.2920 0.7920 0.0000
Hg ×2 at 0.5000 0.0000 0.5000
Volume 105.7 Å³ per formula unit, formation energy -0.431 eV/atom

Sr3Hg2
Space group P4/mbm (No. 127), 10 atoms in the conventional cell
Cell: a = 8.903 Å, c = 4.451 Å
Sr ×2 at 0.0000 0.0000 0.0000
Sr ×4 at 0.3452 0.8452 0.5000
Hg ×4 at 0.1402 0.6402 0.0000
Volume 176.4 Å³ per formula unit, formation energy -0.477 eV/atom

SrHg2
Space group P6/mmm (No. 191), 3 atoms in the conventional cell
Cell: a = 4.968 Å, c = 3.834 Å
Sr ×1 at 0.0000 0.0000 0.0000
Hg ×2 at 0.6667 0.3333 0.5000
Volume 81.9 Å³ per formula unit, formation energy -0.583 eV/atom

SrHg3
Space group P6_3/mmc (No. 194), 8 atoms in the conventional cell
Cell: a = 6.850 Å, c = 5.079 Å
Sr ×2 at 0.3333 0.6667 0.2500
Hg ×6 at 0.8447 0.1553 0.2500
Volume 103.2 Å³ per formula unit, formation energy -0.484 eV/atom

* * *

Sr2HgQ, Q = Ge, Sn and Pb, space group Fm-3m (No. 225)

compound  a (Å)  volume per formula unit (Å³)  Q–Sr distance (Å)  formation energy from the elements (eV/atom)
Sr2HgGe   7.738  115.8                         3.35               -0.610
Sr2HgSn   7.963  126.2                         3.45               -0.721
Sr2HgPb   8.000  128.0                         3.46               -0.702

* * *

Polymorphs of SrHg2 (±7 meV/atom)

a) P6/mmm, 81.9 Å³ per formula unit, energy above the lowest 4 meV/atom; a = 4.968 Å, c = 3.834 Å
   Sr (0.000, 0.000, 0.000): 12 Hg at 3.45 Å, 2 Sr at 3.83 Å
   Hg (0.667, 0.333, 0.500): 3 Hg at 2.87 Å, 6 Sr at 3.45 Å
b) Imma, 81.4 Å³ per formula unit, energy above the lowest 0 meV/atom; a = 4.972 Å, b = 7.677 Å, c = 8.527 Å
   Sr (0.000, 0.750, 0.532): 12 Hg at 3.40–3.52 Å, 4 Sr at 3.88–4.47 Å
   Hg (0.500, 0.039, 0.666): 4 Hg at 2.87–3.25 Å, 6 Sr at 3.40–3.52 Å